Crystal structures (computed, machine-learned potential, ±0.05 eV per atom)

CuPb2H4Cl2O4
Space group P4mm (No. 99), 13 atoms in the conventional cell
Cell: a = 5.829 Å, c = 5.444 Å
Cu ×1 at 0.5000 0.5000 0.0339; neighbours 4 O at 1.97 Å, 1 Cl at 2.50 Å
H ×4 at 0.1978 0.8022 0.1160; neighbours 1 O at 0.97 Å
Pb ×2 at 0.0000 0.5000 0.7323; neighbours 4 O at 2.43 Å, 4 Cl at 3.19–3.38 Å
Cl ×1 at 0.5000 0.5000 0.4938; neighbours 1 Cu at 2.50 Å, 4 Pb at 3.19 Å
Cl ×1 at 0.0000 0.0000 0.4185; neighbours 4 Pb at 3.38 Å
O ×4 at 0.2648 0.7352 0.9693; neighbours 1 H at 0.97 Å, 1 Cu at 1.97 Å, 2 Pb at 2.43 Å
Volume 185.0 Å³ per formula unit, formation energy -14.71 eV per formula unit

ZnCu3H6Cl2O6
Space group P-3m1 (No. 164), 18 atoms in the conventional cell
Cell: a = 6.267 Å, c = 5.679 Å
Zn ×1 at 0.0000 0.0000 0.0000; neighbours 6 O at 2.12 Å
Cu ×3 at 0.0000 0.5000 0.0000; neighbours 4 O at 1.96 Å, 2 Cl at 2.75 Å
H ×6 at 0.1976 0.8024 0.3217; neighbours 1 O at 0.97 Å
Cl ×2 at 0.3333 0.6667 0.6343; neighbours 3 Cu at 2.75 Å
O ×6 at 0.6451 0.8226 0.1552; neighbours 1 H at 0.97 Å, 2 Cu at 1.96 Å, 1 Zn at 2.12 Å
Volume 193.2 Å³ per formula unit, formation energy -20.03 eV per formula unit

ZnCu3H6Cl2O6
Space group R-3m (No. 166), 54 atoms in the conventional cell
Cell: a = 6.821 Å, c = 13.943 Å
Zn ×3 at 0.3333 0.6667 0.1667; neighbours 6 O at 2.11 Å
Cu ×9 at 0.1667 0.3333 0.3333; neighbours 4 O at 1.97 Å, 2 Cl at 2.78 Å
H ×18 at 0.9289 0.4645 0.2439; neighbours 1 O at 0.97 Å
Cl ×6 at 0.3333 0.6667 0.4743; neighbours 3 Cu at 2.78 Å
O ×18 at 0.0788 0.5394 0.2726; neighbours 1 H at 0.97 Å, 2 Cu at 1.97 Å, 1 Zn at 2.11 Å
Volume 187.3 Å³ per formula unit, formation energy -20.17 eV per formula unit
Same arrangement of atoms: Cu3NiH6Cl2O6

ZnCu15H24Cl8O24
Space group P-1 (No. 2), 72 atoms in the conventional cell
Cell: a = 9.101 Å, b = 9.143 Å, c = 9.162 Å, α = 96.15 °, β = 96.50 °, γ = 96.91 °
Zn ×1 at 0.0000 0.5000 0.0000; neighbours 6 O at 2.07–2.15 Å
Cu ×2 at 0.7512 0.9976 0.2595; neighbours 4 O at 1.93–2.00 Å, 2 Cl at 2.73–2.81 Å
Cu ×2 at 0.9990 0.2545 0.7483; neighbours 4 O at 1.94–2.00 Å, 2 Cl at 2.76–2.78 Å
Cu ×2 at 0.2499 0.7573 0.9982; neighbours 4 O at 1.97–1.99 Å, 2 Cl at 2.76–2.81 Å
Cu ×1 at 0.5000 0.5000 0.5000; neighbours 6 O at 1.99–2.31 Å
Cu ×1 at 0.5000 0.0000 0.0000; neighbours 6 O at 1.96–2.33 Å
Cu ×1 at 0.0000 0.0000 0.5000; neighbours 6 O at 2.00–2.32 Å
Cu ×2 at 0.5018 0.2484 0.2512; neighbours 4 O at 1.93–2.00 Å, 2 Cl at 2.75–2.79 Å
Cu ×2 at 0.2497 0.2601 0.4987; neighbours 4 O at 1.93–1.99 Å, 2 Cl at 2.77–2.81 Å
Cu ×2 at 0.2554 0.5020 0.2416; neighbours 4 O at 1.93–1.99 Å, 2 Cl at 2.77–2.82 Å
H ×2 at 0.4729 0.7673 0.4727; neighbours 1 O at 0.97 Å
H ×2 at 0.7674 0.4639 0.4811; neighbours 1 O at 0.97 Å
H ×2 at 0.4753 0.4832 0.7952; neighbours 1 O at 0.97 Å
H ×2 at 0.4809 0.9800 0.2963; neighbours 1 O at 0.97 Å
H ×2 at 0.9797 0.2972 0.4801; neighbours 1 O at 0.97 Å
H ×2 at 0.2813 0.4831 0.9693; neighbours 1 O at 0.97 Å
H ×2 at 0.7712 0.9663 0.9811; neighbours 1 O at 0.97 Å
H ×2 at 0.9707 0.9765 0.7662; neighbours 1 O at 0.98 Å
H ×2 at 0.9749 0.7830 0.9788; neighbours 1 O at 0.97 Å
H ×2 at 0.4714 0.2641 0.9741; neighbours 1 O at 0.98 Å
H ×2 at 0.2680 0.9814 0.4646; neighbours 1 O at 0.97 Å
H ×2 at 0.9807 0.4724 0.2762; neighbours 1 O at 0.97 Å
Cl ×2 at 0.8082 0.3095 0.3053; neighbours 3 Cu at 2.75–2.81 Å
Cl ×2 at 0.3089 0.3036 0.8094; neighbours 3 Cu at 2.73–2.81 Å
Cl ×2 at 0.3074 0.8081 0.3086; neighbours 3 Cu at 2.76–2.81 Å
Cl ×2 at 0.8091 0.8107 0.8059; neighbours 3 Cu at 2.77–2.82 Å
O ×2 at 0.7265 0.0339 0.0472; neighbours 1 H at 0.97 Å, 3 Cu at 1.99–2.04 Å
O ×2 at 0.0384 0.0436 0.7208; neighbours 1 H at 0.98 Å, 3 Cu at 1.99 Å
O ×2 at 0.0428 0.7377 0.0442; neighbours 1 H at 0.97 Å, 2 Cu at 1.97 Å, 1 Zn at 2.15 Å
O ×2 at 0.5386 0.2174 0.0398; neighbours 1 H at 0.98 Å, 3 Cu at 1.96–2.00 Å
O ×2 at 0.2220 0.0471 0.5314; neighbours 1 H at 0.97 Å, 3 Cu at 1.99 Å
O ×2 at 0.0464 0.5390 0.2287; neighbours 1 H at 0.97 Å, 2 Cu at 1.96 Å, 1 Zn at 2.07 Å
O ×2 at 0.5394 0.7210 0.5391; neighbours 1 H at 0.97 Å, 3 Cu at 1.98–2.00 Å
O ×2 at 0.7211 0.5311 0.5460; neighbours 1 H at 0.97 Å, 3 Cu at 1.99 Å
O ×2 at 0.5454 0.5514 0.7551; neighbours 1 H at 0.97 Å, 3 Cu at 1.93–2.31 Å
O ×2 at 0.5510 0.0486 0.2565; neighbours 1 H at 0.97 Å, 3 Cu at 1.93–2.33 Å
O ×2 at 0.0489 0.2569 0.5482; neighbours 1 H at 0.97 Å, 3 Cu at 1.93–2.32 Å
O ×2 at 0.2342 0.5480 0.0352; neighbours 1 H at 0.97 Å, 2 Cu at 1.97 Å, 1 Zn at 2.10 Å
Volume 746.4 Å³ per formula unit, formation energy -74.01 eV per formula unit

CuHgSCl
Space group Pmma (No. 51), 16 atoms in the conventional cell
Cell: a = 9.797 Å, b = 4.112 Å, c = 8.816 Å
Cu ×4 at 0.9136 0.5000 0.7102; neighbours 2 S at 2.27 Å, 2 Cl at 2.33–2.60 Å
Hg ×2 at 0.2500 0.0000 0.7145; neighbours 2 S at 2.36 Å, 2 Cl at 2.91 Å
Hg ×2 at 0.5000 0.0000 0.0000; neighbours 2 S at 2.35 Å, 4 Cl at 3.24 Å
S ×4 at 0.9906 0.0000 0.2666; neighbours 2 Cu at 2.27 Å, 2 Hg at 2.35 Å
Cl ×2 at 0.7500 0.5000 0.5191; neighbours 2 Cu at 2.33 Å, 2 Hg at 2.91 Å
Cl ×2 at 0.2500 0.5000 0.0571; neighbours 2 Cu at 2.60 Å, 4 Hg at 3.24 Å
Volume 88.8 Å³ per formula unit, formation energy -2.11 eV per formula unit

CuHgSCl
Space group Pbam (No. 55), 32 atoms in the conventional cell
Cell: a = 9.760 Å, b = 17.739 Å, c = 4.072 Å
Cu ×4 at 0.9029 0.1241 0.0000; neighbours 2 S at 2.28 Å, 2 Cl at 2.36–2.42 Å
Cu ×4 at 0.4310 0.9283 0.0000; neighbours 2 S at 2.25 Å, 1 Cl at 2.27 Å
Hg ×4 at 0.2559 0.6087 0.5000; neighbours 2 S at 2.36–2.37 Å, 2 Cl at 2.95 Å
Hg ×4 at 0.9771 0.7342 0.5000; neighbours 2 S at 2.36 Å, 2 Cl at 2.99 Å
S ×4 at 0.4870 0.1021 0.5000; neighbours 2 Cu at 2.25 Å, 2 Hg at 2.37 Å
S ×4 at 0.5068 0.3670 0.5000; neighbours 2 Cu at 2.28 Å, 2 Hg at 2.36 Å
Cl ×4 at 0.2739 0.4887 0.0000; neighbours 2 Cu at 2.27–2.36 Å, 2 Hg at 2.95 Å
Cl ×4 at 0.7526 0.7307 0.0000; neighbours 1 Cu at 2.42 Å, 2 Hg at 2.99 Å
Volume 88.1 Å³ per formula unit, formation energy -2.13 eV per formula unit

Cu4I3Cl
Space group Pmmm (No. 47), 8 atoms in the conventional cell
Cell: a = 3.959 Å, b = 5.517 Å, c = 7.917 Å
Cu ×1 at 0.0000 0.0000 0.5000; neighbours 6 I at 2.76–2.85 Å
Cu ×2 at 0.5000 0.5000 0.7736; neighbours 2 Cl at 2.67 Å, 4 I at 2.76–2.93 Å
Cu ×1 at 0.0000 0.0000 0.0000; neighbours 4 I at 2.75 Å, 2 Cl at 2.76 Å
I ×2 at 0.5000 0.0000 0.2403; neighbours 6 Cu at 2.75–2.85 Å
I ×1 at 0.0000 0.5000 0.5000; neighbours 6 Cu at 2.76–2.93 Å
Cl ×1 at 0.0000 0.5000 0.0000; neighbours 6 Cu at 2.67–2.76 Å
Volume 172.9 Å³ per formula unit, formation energy -2.08 eV per formula unit

Na2CuI2Cl2
Space group P4/mmm (No. 123), 7 atoms in the conventional cell
Cell: a = 5.300 Å, c = 6.538 Å
Na ×2 at 0.0000 0.5000 0.5000; neighbours 4 Cl at 2.65 Å, 2 I at 3.27 Å
Cu ×1 at 0.0000 0.0000 0.0000; neighbours 4 I at 2.65 Å
I ×2 at 0.0000 0.5000 0.0000; neighbours 2 Cu at 2.65 Å, 2 Na at 3.27 Å
Cl ×1 at 0.0000 0.0000 0.5000; neighbours 4 Na at 2.65 Å
Cl ×1 at 0.5000 0.5000 0.5000; neighbours 4 Na at 2.65 Å
Volume 183.6 Å³ per formula unit, formation energy -7.89 eV per formula unit